## Crystal structures (computed, ±1.2 kcal/mol per atom)

### NdSbTe
Space group P4/nmm (No. 129), 6 atoms in the conventional cell, origin choice 2
Cell: a = 4.295 Å, c = 9.333 Å
Nd ×2 at 0.2500 0.2500 0.7246; neighbours 5 Te at 3.17–3.27 Å, 4 Sb at 3.35 Å, 4 Nd at 4.30 Å
Sb ×2 at 0.2500 0.7500 0.0000; neighbours 4 Sb at 3.04 Å, 4 Nd at 3.35 Å
Te ×2 at 0.2500 0.2500 0.3740; neighbours 5 Nd at 3.17–3.27 Å
Volume 86.1 Å³ per formula unit, formation energy -97 kcal/mol

---

### LiV9O22
Space group P2_1/m (No. 11), 64 atoms in the conventional cell
Cell: a = 10.130 Å, b = 3.602 Å, c = 21.172 Å, β = 102.09 °
Li ×2 at 0.1106 0.2500 0.5092; neighbours 5 O at 1.97–2.25 Å
V ×2 at 0.6181 0.2500 0.0281; neighbours 6 O at 1.56–2.64 Å
V ×2 at 0.2254 0.7500 0.0866; neighbours 6 O at 1.59–2.28 Å
V ×2 at 0.9680 0.2500 0.0619; neighbours 6 O at 1.57–2.36 Å
V ×2 at 0.4445 0.2500 0.2819; neighbours 6 O at 1.57–2.40 Å
V ×2 at 0.1919 0.7500 0.2516; neighbours 6 O at 1.61–2.31 Å
V ×2 at 0.7964 0.2500 0.3104; neighbours 6 O at 1.56–2.70 Å
V ×2 at 0.0252 0.7500 0.3679; neighbours 6 O at 1.65–2.42 Å
V ×2 at 0.6383 0.2500 0.4249; neighbours 6 O at 1.63–2.14 Å
V ×2 at 0.3799 0.7500 0.4042; neighbours 6 O at 1.64–2.29 Å
O ×2 at 0.5799 0.7500 0.0044; neighbours 3 V at 1.89–1.98 Å
O ×2 at 0.7895 0.2500 0.0111; neighbours 3 V at 1.84–2.04 Å
O ×2 at 0.1714 0.2500 0.0804; neighbours 3 V at 1.88–2.01 Å
O ×2 at 0.3853 0.7500 0.0968; neighbours 2 V at 1.59–2.64 Å
O ×2 at 0.9989 0.7500 0.0454; neighbours 4 V at 1.87–2.36 Å
O ×2 at 0.6442 0.2500 0.1036; neighbours 1 V at 1.56 Å
O ×2 at 0.1983 0.7500 0.1725; neighbours 2 V at 1.69–1.89 Å
O ×2 at 0.9385 0.2500 0.1318; neighbours 1 V at 1.57 Å
O ×2 at 0.4686 0.2500 0.2110; neighbours 1 V at 1.57 Å
O ×2 at 0.7691 0.2500 0.2349; neighbours 1 V at 1.56 Å
O ×2 at 0.4158 0.7500 0.3008; neighbours 4 V at 1.88–2.29 Å
O ×2 at 0.0344 0.7500 0.2544; neighbours 2 V at 1.61–2.42 Å
O ×2 at 0.6251 0.2500 0.3299; neighbours 3 V at 1.87–1.99 Å
O ×2 at 0.2483 0.2500 0.2687; neighbours 3 V at 1.90–1.95 Å
O ×2 at 0.8289 0.7500 0.3352; neighbours 3 V at 1.89–1.96 Å
O ×2 at 0.4240 0.2500 0.3926; neighbours 4 V at 1.88–2.40 Å
O ×2 at 0.9911 0.2500 0.3429; neighbours 3 V at 1.89–1.95 Å
O ×2 at 0.2142 0.7500 0.3624; neighbours 3 V at 1.73–2.31 Å
O ×2 at 0.5908 0.7500 0.4233; neighbours 3 V at 1.86–2.09 Å
O ×2 at 0.8030 0.2500 0.4387; neighbours 2 V at 1.63–2.70 Å, 2 Li at 2.20 Å
O ×2 at 0.0432 0.7500 0.4473; neighbours 1 V at 1.65 Å, 3 Li at 1.97–2.25 Å
O ×2 at 0.6342 0.2500 0.5198; neighbours 2 V at 1.64–2.02 Å
Volume 377.7 Å³ per formula unit, formation energy -1747 kcal/mol

---

### NiTa2Se5
Space group Cmcm (No. 63), 32 atoms in the conventional cell
Cell: a = 3.490 Å, b = 12.756 Å, c = 15.628 Å
Ta ×8 at 0.0000 0.2778 0.1109; neighbours 6 Se at 2.54–2.68 Å
Ni ×4 at 0.5000 0.2970 0.2500; neighbours 4 Se at 2.33–2.37 Å
Se ×8 at 0.5000 0.4187 0.1386; neighbours 1 Ni at 2.33 Å, 2 Ta at 2.54 Å
Se ×8 at 0.0000 0.3548 0.9515; neighbours 3 Ta at 2.62–2.68 Å
Se ×4 at 0.0000 0.1712 0.2500; neighbours 2 Ni at 2.37 Å, 2 Ta at 2.56 Å
Volume 173.9 Å³ per formula unit, formation energy -154 kcal/mol

---

### Na6Ca16Ta8Si3S33O144
Space group P1 (No. 1), 210 atoms in the conventional cell
Cell: a = 8.726 Å, b = 15.014 Å, c = 23.533 Å, α = 90.21 °, β = 90.18 °, γ = 90.23 °
Na: neighbours 4 to 6 O at 2.15–3.01 Å
Ca: neighbours 6 to 7 O at 2.16–3.10 Å
Ta: neighbours 6 O at 1.79–2.12 Å
Si: neighbours 4 O at 1.56–1.78 Å
S: neighbours 4 O at 1.43–1.60 Å
O: neighbours 0 to 1 S at 1.43–1.60 Å, 0 to 2 Ca at 2.16–3.10 Å, 0 to 1 Si at 1.56–1.78 Å, 0 to 1 Na at 2.15–3.01 Å, 0 to 1 Ta at 1.79–2.12 Å
Volume 3083.1 Å³ per formula unit, formation energy -10785 kcal/mol

---

### KMgNbO3
Space group I4mm (No. 107), 12 atoms in the conventional cell
Cell: a = 3.875 Å, c = 10.983 Å
K ×2 at 0.5000 0.5000 0.3439; neighbours 8 O at 2.77–2.91 Å
Mg ×2 at 0.0000 0.0000 0.5007; neighbours 5 O at 1.99–2.13 Å
Nb ×2 at 0.0000 0.0000 0.1370; neighbours 5 O at 1.86–2.20 Å
O ×4 at 0.0000 0.5000 0.5422; neighbours 2 Mg at 1.99 Å, 2 Nb at 2.20 Å, 2 K at 2.91 Å
O ×2 at 0.0000 0.0000 0.3064; neighbours 1 Nb at 1.86 Å, 1 Mg at 2.13 Å, 4 K at 2.77 Å
Volume 82.5 Å³ per formula unit, formation energy -301 kcal/mol

---

### LiCoSiO4
Space group P2_12_12_1 (No. 19), 28 atoms in the conventional cell
Cell: a = 4.919 Å, b = 6.900 Å, c = 9.614 Å
Li ×4 at 0.3800 0.2738 0.6098; neighbours 4 O at 1.95–2.02 Å
Co ×4 at 0.9928 0.5672 0.5158; neighbours 5 O at 1.83–2.10 Å
Si ×4 at 0.9150 0.9910 0.6512; neighbours 4 O at 1.61–1.66 Å
O ×4 at 0.7308 0.1524 0.5747; neighbours 1 Si at 1.61 Å, 2 Li at 1.95–1.99 Å, 1 Co at 2.10 Å
O ×4 at 0.7785 0.7914 0.5838; neighbours 1 Si at 1.66 Å, 2 Co at 1.96–1.98 Å
O ×4 at 0.2321 0.0085 0.6120; neighbours 1 Si at 1.61 Å, 1 Co at 1.85 Å, 1 Li at 1.97 Å
O ×4 at 0.1288 0.4829 0.6821; neighbours 1 Si at 1.62 Å, 1 Co at 1.83 Å, 1 Li at 2.02 Å
Volume 81.6 Å³ per formula unit, formation energy -356 kcal/mol

---

### Ca33Mo27O80
Space group I4/m (No. 87), 280 atoms in the conventional cell
Cell: a = 12.015 Å, c = 23.972 Å
Ca ×2 at 0.0000 0.0000 0.0000; neighbours 6 O at 2.16–2.22 Å
Ca ×16 at 0.6141 0.1783 0.8258; neighbours 7 O at 2.19–2.68 Å
Ca ×16 at 0.6141 0.6792 0.0754; neighbours 7 O at 2.20–2.69 Å
Ca ×16 at 0.1137 0.6799 0.8252; neighbours 7 O at 2.19–2.68 Å
Ca ×16 at 0.1132 0.1781 0.0752; neighbours 7 O at 2.20–2.70 Å
Mo ×8 at 0.9651 0.3441 0.0000; neighbours 5 O at 1.91–2.09 Å, 4 Mo at 2.68–2.72 Å
Mo ×8 at 0.4656 0.8435 0.0000; neighbours 5 O at 1.91–2.13 Å, 4 Mo at 2.68–2.72 Å
Mo ×16 at 0.4657 0.3431 0.2490; neighbours 5 O at 1.91–2.13 Å, 4 Mo at 2.68–2.73 Å
Mo ×4 at 0.0000 0.0000 0.8263; neighbours 5 O at 2.01 Å, 4 Mo at 2.68 Å
Mo ×4 at 0.5000 0.5000 0.8284; neighbours 5 O at 2.01–2.07 Å, 4 Mo at 2.68 Å
Mo ×8 at 0.5000 0.0000 0.0779; neighbours 5 O at 2.00–2.08 Å, 4 Mo at 2.68 Å
Mo ×4 at 0.0000 0.5000 0.2500; neighbours 6 O at 2.05–2.09 Å
Mo ×2 at 0.5000 0.5000 0.0000; neighbours 6 O at 2.04–2.10 Å
O ×16 at 0.5188 0.1651 0.9175; neighbours 2 Mo at 1.99 Å, 2 Ca at 2.46–2.48 Å
O ×16 at 0.0184 0.6648 0.9174; neighbours 2 Mo at 1.99 Å, 2 Ca at 2.47–2.50 Å
O ×16 at 0.0179 0.1656 0.1687; neighbours 2 Mo at 1.99–2.01 Å, 2 Ca at 2.44–2.52 Å
O ×16 at 0.5171 0.6657 0.1665; neighbours 2 Mo at 1.99–2.01 Å, 2 Ca at 2.46–2.48 Å
O ×16 at 0.6361 0.3079 0.7510; neighbours 2 Mo at 1.91–2.09 Å, 2 Ca at 2.39 Å
O ×8 at 0.1351 0.3079 0.0000; neighbours 2 Mo at 1.91–2.09 Å, 2 Ca at 2.40 Å
O ×8 at 0.6343 0.8073 0.0000; neighbours 2 Mo at 1.91–2.07 Å, 2 Ca at 2.39 Å
O ×16 at 0.5502 0.8331 0.7504; neighbours 2 Mo at 2.09–2.13 Å, 4 Ca at 2.46–2.68 Å
O ×8 at 0.0541 0.8235 0.0000; neighbours 1 Mo at 2.03 Å, 5 Ca at 2.22–2.70 Å
O ×8 at 0.5509 0.3331 0.0000; neighbours 2 Mo at 2.10–2.13 Å, 4 Ca at 2.46–2.69 Å
O ×16 at 0.7505 0.7505 0.8751; neighbours 4 Ca at 2.19 Å
O ×8 at 0.5000 0.0000 0.8354; neighbours 2 Mo at 2.05–2.08 Å, 4 Ca at 2.55 Å
O ×4 at 0.0000 0.0000 0.0900; neighbours 1 Mo at 2.01 Å, 5 Ca at 2.16–2.56 Å
O ×4 at 0.5000 0.5000 0.0853; neighbours 2 Mo at 2.04–2.07 Å, 4 Ca at 2.56 Å
Volume 1730.4 Å³ per formula unit, formation energy -8560 kcal/mol

---

### Be2OsIr
Space group Imm2 (No. 44), 8 atoms in the conventional cell
Cell: a = 2.682 Å, b = 4.686 Å, c = 7.258 Å
Be ×4 at 0.0000 0.2484 0.3740; neighbours 3 Os at 2.31–2.42 Å, 2 Be at 2.33–2.36 Å, 3 Ir at 2.33–2.40 Å
Ir ×2 at 0.5000 0.0000 0.1515; neighbours 6 Be at 2.33–2.40 Å, 2 Ir at 2.68 Å, 5 Os at 2.73–3.26 Å
Os ×2 at 0.0000 0.5000 0.1005; neighbours 6 Be at 2.31–2.42 Å, 2 Os at 2.68 Å, 5 Ir at 2.73–3.26 Å
Volume 45.6 Å³ per formula unit, formation energy -14 kcal/mol

## Crystal structure (±0.7 kcal/mol per atom)

Ba6MgP6O21
Space group Pm (No. 6), 34 atoms in the conventional cell
Cell: a = 9.292 Å, b = 7.115 Å, c = 9.370 Å, β = 115.36 °
Ba ×1 at 0.6105 0.5000 0.9574; neighbours 8 O at 2.73–2.96 Å
Ba ×1 at 0.0297 0.5000 0.6344; neighbours 9 O at 2.87–3.46 Å
Ba ×1 at 0.2941 0.5000 0.3247; neighbours 9 O at 2.67–3.18 Å
Ba ×1 at 0.7347 0.0000 0.7087; neighbours 10 O at 2.83–3.43 Å
Ba ×1 at 0.3074 0.0000 0.9939; neighbours 10 O at 2.73–3.51 Å
Ba ×1 at 0.9889 0.0000 0.2822; neighbours 8 O at 2.75–2.93 Å
Mg ×1 at 0.6488 0.5000 0.5988; neighbours 4 O at 2.11–2.19 Å
P ×2 at 0.3481 0.2183 0.6531; neighbours 4 O at 1.51–1.61 Å
P ×2 at 0.6529 0.2152 0.3205; neighbours 4 O at 1.51–1.62 Å
P ×2 at 0.0079 0.2777 0.9914; neighbours 4 O at 1.51–1.61 Å
O ×2 at 0.4972 0.3092 0.6574; neighbours 1 P at 1.51 Å, 1 Mg at 2.19 Å, 3 Ba at 2.88–3.18 Å
O ×2 at 0.3183 0.2723 0.7940; neighbours 1 P at 1.51 Å, 3 Ba at 2.73–2.96 Å
O ×2 at 0.2027 0.2447 0.4976; neighbours 1 P at 1.52 Å, 3 Ba at 2.76–3.05 Å
O ×2 at 0.5673 0.3141 0.4046; neighbours 1 P at 1.51 Å, 1 Mg at 2.11 Å, 2 Ba at 2.67–3.43 Å
O ×2 at 0.8303 0.2516 0.3868; neighbours 1 P at 1.51 Å, 2 Ba at 2.75–2.87 Å
O ×2 at 0.5671 0.2308 0.1423; neighbours 1 P at 1.51 Å, 2 Ba at 2.73–2.75 Å
O ×2 at 0.1481 0.2067 0.1400; neighbours 1 P at 1.53 Å, 3 Ba at 2.68–2.82 Å
O ×2 at 0.8509 0.2338 0.9975; neighbours 1 P at 1.52 Å, 3 Ba at 2.83–2.96 Å
O ×2 at 0.0199 0.2102 0.8441; neighbours 1 P at 1.51 Å, 3 Ba at 2.83–2.88 Å
O ×1 at 0.6335 0.0000 0.3671; neighbours 2 P at 1.62 Å, 2 Ba at 2.92–3.51 Å
O ×1 at 0.4003 0.0000 0.6751; neighbours 2 P at 1.61 Å, 2 Ba at 2.99–3.45 Å
O ×1 at 0.0431 0.5000 0.0095; neighbours 2 P at 1.61 Å, 2 Ba at 2.87–3.46 Å
Volume 559.8 Å³ per formula unit, formation energy -2313 kcal/mol